Relaxed crystal structures (computed, ±0.05 eV per atom)

### ZrP4O12
Space group Pca2_1 (No. 29), 136 atoms in the conventional cell
Cell: a = 20.458 Å, b = 9.743 Å, c = 8.471 Å
Zr ×4 at 0.6164 0.0209 0.9982; neighbours 8 O at 2.10–2.30 Å
Zr ×4 at 0.6332 0.4855 0.4975; neighbours 8 O at 2.11–2.25 Å
P ×4 at 0.2403 0.9851 0.2644; neighbours 4 O at 1.47–1.60 Å
P ×4 at 0.5105 0.5069 0.7711; neighbours 4 O at 1.47–1.60 Å
P ×4 at 0.7024 0.5119 0.1186; neighbours 4 O at 1.48–1.59 Å
P ×4 at 0.3781 0.6347 0.3848; neighbours 4 O at 1.48–1.59 Å
P ×4 at 0.0477 0.0061 0.6221; neighbours 4 O at 1.48–1.59 Å
P ×4 at 0.6236 0.1425 0.3813; neighbours 4 O at 1.48–1.58 Å
P ×4 at 0.6653 0.7695 0.2626; neighbours 4 O at 1.48–1.59 Å
P ×4 at 0.4070 0.2608 0.2621; neighbours 4 O at 1.48–1.59 Å
O ×4 at 0.7234 0.8637 0.3257; neighbours 2 P at 1.59 Å
O ×4 at 0.6853 0.4428 0.2686; neighbours 1 P at 1.48 Å, 1 Zr at 2.25 Å
O ×4 at 0.6045 0.0235 0.4997; neighbours 2 P at 1.58 Å
O ×4 at 0.8002 0.1169 0.8734; neighbours 2 P at 1.58 Å
O ×4 at 0.0365 0.5107 0.6070; neighbours 1 P at 1.50 Å, 1 Zr at 2.18 Å
O ×4 at 0.6201 0.8274 0.8885; neighbours 1 P at 1.48 Å, 1 Zr at 2.10 Å
O ×4 at 0.7655 0.4798 0.0407; neighbours 1 P at 1.48 Å, 1 Zr at 2.11 Å
O ×4 at 0.7871 0.0266 0.6006; neighbours 1 P at 1.50 Å, 1 Zr at 2.16 Å
O ×4 at 0.3535 0.5109 0.4916; neighbours 2 P at 1.59 Å
O ×4 at 0.9070 0.1197 0.7250; neighbours 1 P at 1.48 Å, 1 Zr at 2.20 Å
O ×4 at 0.7996 0.6742 0.6363; neighbours 2 P at 1.59 Å
O ×4 at 0.5459 0.3986 0.8819; neighbours 2 P at 1.59 Å
O ×4 at 0.1442 0.3161 0.3975; neighbours 1 P at 1.48 Å, 1 Zr at 2.12 Å
O ×4 at 0.9397 0.5028 0.7989; neighbours 1 P at 1.47 Å, 1 Zr at 2.25 Å
O ×4 at 0.8509 0.3758 0.2240; neighbours 1 P at 1.48 Å, 1 Zr at 2.22 Å
O ×4 at 0.5152 0.9778 0.0418; neighbours 1 P at 1.48 Å, 1 Zr at 2.14 Å
O ×4 at 0.1118 0.7229 0.4574; neighbours 1 P at 1.48 Å, 1 Zr at 2.11 Å
O ×4 at 0.1899 0.9603 0.7931; neighbours 1 P at 1.47 Å, 1 Zr at 2.30 Å
O ×4 at 0.5347 0.6525 0.8352; neighbours 2 P at 1.59 Å
O ×4 at 0.1162 0.1425 0.1844; neighbours 1 P at 1.48 Å, 1 Zr at 2.24 Å
O ×4 at 0.9384 0.0614 0.2755; neighbours 1 P at 1.48 Å, 1 Zr at 2.23 Å
O ×4 at 0.4442 0.1682 0.1367; neighbours 2 P at 1.59 Å
O ×4 at 0.3697 0.7651 0.4722; neighbours 1 P at 1.48 Å, 1 Zr at 2.12 Å
O ×4 at 0.8604 0.6449 0.1841; neighbours 1 P at 1.48 Å, 1 Zr at 2.22 Å
Volume 211.1 Å³ per formula unit, formation energy -45.85 eV per formula unit

### Ca2B5ClO9
Space group Pnn2 (No. 34), 68 atoms in the conventional cell
Cell: a = 11.106 Å, b = 11.236 Å, c = 6.273 Å
Ca ×4 at 0.5310 0.2436 0.1454; neighbours 6 O at 2.36–2.58 Å, 2 Cl at 2.79–3.09 Å
Ca ×4 at 0.7563 0.9711 0.3186; neighbours 6 O at 2.38–2.72 Å, 2 Cl at 2.90–2.93 Å
B ×4 at 0.2302 0.6985 0.3162; neighbours 4 O at 1.46 Å
B ×4 at 0.7395 0.5221 0.3591; neighbours 3 O at 1.35–1.37 Å
B ×4 at 0.0182 0.7270 0.1921; neighbours 3 O at 1.35 Å
B ×4 at 0.6828 0.7276 0.4564; neighbours 4 O at 1.44–1.48 Å
B ×4 at 0.7940 0.6864 0.1313; neighbours 4 O at 1.44–1.50 Å
Cl ×2 at 0.5000 0.5000 0.9769; neighbours 4 Ca at 2.90–3.09 Å
Cl ×2 at 0.5000 0.0000 0.2174; neighbours 4 Ca at 2.79–2.93 Å
O ×4 at 0.7126 0.6041 0.5141; neighbours 2 B at 1.37–1.47 Å, 1 Ca at 2.45 Å
O ×4 at 0.2716 0.5915 0.4273; neighbours 2 B at 1.35–1.46 Å, 1 Ca at 2.56 Å
O ×4 at 0.1001 0.7128 0.3518; neighbours 2 B at 1.36–1.47 Å, 1 Ca at 2.37 Å
O ×4 at 0.7554 0.8094 0.5866; neighbours 2 B at 1.47 Å, 2 Ca at 2.47–2.51 Å
O ×4 at 0.7007 0.2023 0.4032; neighbours 2 B at 1.44–1.46 Å, 2 Ca at 2.53–2.72 Å
O ×4 at 0.5528 0.7472 0.4907; neighbours 2 B at 1.35–1.48 Å, 1 Ca at 2.36 Å
O ×4 at 0.6964 0.7518 0.2328; neighbours 2 B at 1.44–1.46 Å, 2 Ca at 2.58–2.61 Å
O ×4 at 0.7760 0.5556 0.1614; neighbours 2 B at 1.36–1.50 Å, 1 Ca at 2.38 Å
O ×4 at 0.9022 0.7203 0.2546; neighbours 2 B at 1.35–1.48 Å, 1 Ca at 2.57 Å
Volume 195.7 Å³ per formula unit, formation energy -50.43 eV per formula unit

### Na6MgSi2Ge3P4O24
Space group P1 (No. 1), 120 atoms in the conventional cell
Cell: a = 8.561 Å, b = 8.562 Å, c = 21.170 Å, α = 90.30 °, β = 90.04 °, γ = 119.97 °
Na: neighbours 6 to 9 O at 2.23–3.04 Å
Mg: neighbours 6 O at 1.93–2.25 Å
Si: neighbours 4 O at 1.56–1.66 Å
Ge: neighbours 6 O at 1.78–2.11 Å
P: neighbours 4 O at 1.48–1.59 Å
O: neighbours 0 to 1 P at 1.48–1.59 Å, 0 to 1 Mg at 1.93–2.25 Å, 0 to 3 Na at 2.23–3.04 Å, 0 to 1 Ge at 1.78–2.11 Å, 0 to 1 Si at 1.56–1.66 Å
Volume 448.1 Å³ per formula unit, formation energy -100.12 eV per formula unit

### PtN2
Space group Cmmm (No. 65), 6 atoms in the conventional cell
Cell: a = 3.116 Å, b = 4.908 Å, c = 4.953 Å
Pt ×2 at 0.5000 0.0000 0.5000; neighbours 2 N at 1.91 Å
N ×4 at 0.5000 0.0000 0.8856; neighbours 1 N at 1.13 Å, 1 Pt at 1.91 Å
Volume 37.9 Å³ per formula unit, formation energy 1.71 eV per formula unit